## Crystal structures (calculated, ±1.2 kcal/mol per atom)

Rb4Pb9
Space group P2_1/m (No. 11), 52 atoms in the conventional cell
Cell: a = 9.810 Å, b = 13.231 Å, c = 16.026 Å, β = 103.82 °
Rb ×2 at 0.6163 0.2500 0.2048; neighbours 9 Pb at 3.66–4.36 Å, 6 Rb at 4.35–5.02 Å
Rb ×4 at 0.1200 0.0764 0.7883; neighbours 10 Pb at 3.72–4.48 Å, 6 Rb at 4.44–5.02 Å
Rb ×4 at 0.4496 0.5036 0.6296; neighbours 10 Pb at 3.67–4.57 Å, 6 Rb at 4.35–5.21 Å
Rb ×2 at 0.2391 0.7500 0.4345; neighbours 9 Pb at 3.79–4.26 Å, 6 Rb at 4.65–4.94 Å
Rb ×4 at 0.8280 0.5984 0.9061; neighbours 9 Pb at 3.67–4.55 Å, 6 Rb at 4.01–5.21 Å
Pb ×4 at 0.2687 0.8664 0.2200; neighbours 4 Pb at 3.08–3.21 Å, 4 Rb at 3.67–3.86 Å
Pb ×2 at 0.0033 0.2500 0.2445; neighbours 5 Pb at 3.08–3.48 Å, 5 Rb at 3.70–4.48 Å
Pb ×4 at 0.2545 0.8674 0.9741; neighbours 4 Pb at 3.10–3.29 Å, 4 Rb at 3.74–4.09 Å
Pb ×2 at 0.0666 0.7500 0.0744; neighbours 4 Pb at 3.09–3.13 Å, 4 Rb at 3.71–3.92 Å
Pb ×2 at 0.4364 0.2500 0.7537; neighbours 5 Pb at 3.17–3.43 Å, 4 Rb at 3.92–4.01 Å
Pb ×4 at 0.5060 0.0585 0.8750; neighbours 4 Pb at 3.08–3.17 Å, 4 Rb at 3.71–4.36 Å
Pb ×2 at 0.3250 0.2500 0.3112; neighbours 4 Pb at 3.08–3.11 Å, 5 Rb at 3.66–3.99 Å
Pb ×4 at 0.8889 0.6313 0.4494; neighbours 5 Pb at 3.07–3.62 Å, 3 Rb at 3.72–3.86 Å
Pb ×4 at 0.1893 0.0644 0.3787; neighbours 5 Pb at 3.09–3.48 Å, 5 Rb at 3.67–4.55 Å
Pb ×4 at 0.1126 0.6292 0.6198; neighbours 5 Pb at 3.07–3.62 Å, 4 Rb at 3.67–3.83 Å
Pb ×2 at 0.4419 0.2500 0.9685; neighbours 5 Pb at 3.08–3.43 Å, 5 Rb at 3.76–4.39 Å
Pb ×2 at 0.6374 0.7500 0.4914; neighbours 5 Pb at 3.10–3.40 Å, 5 Rb at 3.79–4.57 Å
Volume 505.0 Å³ per formula unit, formation energy -59 kcal/mol

---

Sb3P4O16
Space group P1 (No. 1), 69 atoms in the conventional cell
Cell: a = 8.427 Å, b = 9.321 Å, c = 12.351 Å, α = 94.84 °, β = 91.73 °, γ = 93.86 °
Sb: neighbours 3 to 6 O at 1.86–2.46 Å, 0 to 1 P at 2.67–2.91 Å
P: neighbours 4 O at 1.45–1.63 Å, 0 to 1 Sb at 2.67–2.91 Å
O: neighbours 1 P at 1.45–1.63 Å, 0 to 2 Sb at 1.86–2.46 Å
Volume 321.3 Å³ per formula unit, formation energy -1048 kcal/mol

---

CaFe4S8
Space group R-3m (No. 166), 39 atoms in the conventional cell
Cell: a = 6.632 Å, c = 19.449 Å
Ca ×3 at 0.6667 0.3333 0.8333; neighbours 6 S at 2.77 Å
Fe ×9 at 0.5000 0.5000 0.0000; neighbours 6 S at 2.30 Å
Fe ×3 at 0.0000 0.0000 0.0000; neighbours 6 S at 2.27 Å
S ×18 at 0.4976 0.5024 0.7315; neighbours 3 Fe at 2.27–2.30 Å, 1 Ca at 2.77 Å
S ×6 at 0.0000 0.0000 0.7330; neighbours 3 Fe at 2.31 Å
Volume 246.9 Å³ per formula unit, formation energy -183 kcal/mol

---

Zn3N2O10
Space group P2_1/c (No. 14), 60 atoms in the conventional cell
Cell: a = 7.404 Å, b = 9.703 Å, c = 10.481 Å, β = 114.87 °
Zn ×4 at 0.8308 0.5555 0.8620; neighbours 4 O at 1.90–2.10 Å
Zn ×4 at 0.6928 0.7286 0.5475; neighbours 5 O at 1.98–2.21 Å
Zn ×4 at 0.9381 0.9197 0.8448; neighbours 6 O at 2.05–2.21 Å
N ×4 at 0.4282 0.6024 0.7636; neighbours 3 O at 1.24 Å
N ×4 at 0.3187 0.7621 0.9871; neighbours 3 O at 1.24–1.26 Å
O ×4 at 0.2461 0.5919 0.7291; neighbours 1 N at 1.24 Å, 1 Zn at 2.09 Å
O ×4 at 0.5290 0.5007 0.7596; neighbours 1 N at 1.25 Å, 1 Zn at 2.10 Å
O ×4 at 0.5084 0.7184 0.8008; neighbours 1 N at 1.26 Å
O ×4 at 0.1362 0.7576 0.9558; neighbours 1 N at 1.25 Å, 1 Zn at 2.13 Å
O ×4 at 0.4213 0.6565 0.0216; neighbours 1 N at 1.24 Å, 1 Zn at 2.21 Å
O ×4 at 0.4029 0.8749 0.9857; neighbours 1 N at 1.26 Å, 1 Zn at 2.21 Å
O ×4 at 0.8306 0.9017 0.5427; neighbours 1 O at 1.50 Å, 2 Zn at 1.94–1.98 Å
O ×4 at 0.0121 0.9215 0.6773; neighbours 1 O at 1.50 Å, 2 Zn at 1.90–2.05 Å
O ×4 at 0.7914 0.7321 0.7576; neighbours 3 Zn at 1.99–2.12 Å
O ×4 at 0.8574 0.5788 0.5204; neighbours 3 Zn at 1.99–2.21 Å
Volume 170.8 Å³ per formula unit, formation energy -193 kcal/mol

---

ZnTi2P2O10
Space group Fdd2 (No. 43), 120 atoms in the conventional cell
Cell: a = 11.952 Å, b = 16.506 Å, c = 6.994 Å
Ti ×16 at 0.8542 0.1404 0.6097; neighbours 6 O at 1.74–2.23 Å
Zn ×8 at 0.2500 0.2500 0.7483; neighbours 4 O at 1.88–2.04 Å
P ×16 at 0.0001 0.2892 0.7297; neighbours 4 O at 1.52–1.56 Å
O ×16 at 0.9741 0.1595 0.4039; neighbours 1 P at 1.52 Å, 1 Ti at 2.06 Å
O ×16 at 0.0084 0.4191 0.2174; neighbours 2 Ti at 1.74–2.06 Å, 1 Zn at 2.04 Å
O ×16 at 0.1524 0.4774 0.9552; neighbours 1 P at 1.56 Å, 1 Zn at 1.88 Å, 1 Ti at 2.23 Å
O ×16 at 0.0115 0.1563 0.0547; neighbours 1 P at 1.53 Å, 1 Ti at 1.92 Å
O ×16 at 0.6063 0.2632 0.7443; neighbours 1 P at 1.54 Å, 1 Ti at 1.91 Å
Volume 172.5 Å³ per formula unit, formation energy -936 kcal/mol

---

Hg3C
Space group P1 (No. 1), 4 atoms in the conventional cell
Cell: a = 4.093 Å, b = 4.094 Å, c = 5.741 Å, α = 88.81 °, β = 88.29 °, γ = 89.95 °
Hg ×1 at 0.0011 0.4917 0.4848; neighbours 2 C at 2.14 Å, 6 Hg at 3.03–3.16 Å
Hg ×1 at 0.5118 0.9991 0.2651; neighbours 2 C at 2.14 Å, 6 Hg at 3.03–3.16 Å
Hg ×1 at 0.4806 0.5138 0.8751; neighbours 4 Hg at 3.03–3.05 Å
C ×1 at 0.0064 0.9954 0.3750; neighbours 4 Hg at 2.14 Å
Volume 96.1 Å³ per formula unit, formation energy 88 kcal/mol

---

BaMg6W
Space group P2/m (No. 10), 16 atoms in the conventional cell
Cell: a = 8.802 Å, b = 4.816 Å, c = 10.123 Å, β = 106.11 °
Ba ×2 at 0.2265 0.0000 0.3113; neighbours 15 Mg at 3.43–4.03 Å, 2 W at 4.45 Å, 3 Ba at 4.82–5.25 Å
Mg ×2 at 0.4274 0.0000 0.8376; neighbours 9 Mg at 2.74–3.50 Å, 2 W at 3.00 Å, 1 Ba at 3.75 Å
Mg ×2 at 0.1434 0.0000 0.6385; neighbours 7 Mg at 2.74–3.38 Å, 2 W at 2.85 Å, 2 Ba at 3.43–3.59 Å
Mg ×1 at 0.0000 0.5000 0.5000; neighbours 6 Mg at 2.89–3.41 Å, 2 W at 3.06 Å, 4 Ba at 3.94 Å
Mg ×2 at 0.4032 0.5000 0.6137; neighbours 1 W at 2.79 Å, 7 Mg at 3.19–3.41 Å, 4 Ba at 3.87–3.95 Å
Mg ×2 at 0.8430 0.0000 0.0648; neighbours 7 Mg at 2.82–3.37 Å, 2 W at 2.91 Å, 2 Ba at 3.60–3.68 Å
Mg ×2 at 0.6158 0.5000 0.9247; neighbours 2 W at 2.81–3.40 Å, 9 Mg at 2.86–3.50 Å, 2 Ba at 3.91 Å
Mg ×1 at 0.0000 0.5000 0.0000; neighbours 6 Mg at 2.94–3.25 Å, 2 W at 3.18 Å, 4 Ba at 4.03 Å
W ×2 at 0.2156 0.5000 0.7949; neighbours 11 Mg at 2.79–3.40 Å, 2 Ba at 4.45 Å
Volume 206.1 Å³ per formula unit, formation energy 58 kcal/mol

---

Ba2As6O11
Space group P1 (No. 1), 19 atoms in the conventional cell
Cell: a = 6.817 Å, b = 6.853 Å, c = 7.254 Å, α = 72.73 °, β = 82.80 °, γ = 84.29 °
Ba ×1 at 0.4153 0.2573 0.3036; neighbours 7 O at 2.60–3.49 Å
Ba ×1 at 0.0996 0.6882 0.5409; neighbours 9 O at 2.59–3.63 Å
As ×1 at 0.6078 0.6172 0.7717; neighbours 3 O at 1.76–1.86 Å
As ×1 at 0.2960 0.2612 0.8465; neighbours 3 O at 1.70–1.85 Å
As ×1 at 0.9333 0.1580 0.1394; neighbours 2 O at 1.76–1.80 Å, 1 As at 2.48 Å
As ×1 at 0.0361 0.8520 0.0258; neighbours 2 O at 1.81–1.83 Å, 1 As at 2.48 Å
As ×1 at 0.5896 0.7668 0.1622; neighbours 3 O at 1.69–1.85 Å
As ×1 at 0.8230 0.1427 0.6579; neighbours 3 O at 1.67–1.92 Å
O ×1 at 0.6424 0.0039 0.5664; neighbours 1 O at 1.48 Å, 1 As at 1.92 Å, 2 Ba at 2.70–3.63 Å
O ×1 at 0.9281 0.8879 0.8010; neighbours 2 As at 1.81–1.87 Å, 1 Ba at 2.73 Å
O ×1 at 0.0677 0.3590 0.9661; neighbours 2 As at 1.80–1.85 Å, 2 Ba at 3.23–3.49 Å
O ×1 at 0.4734 0.6155 0.3675; neighbours 1 As at 1.69 Å, 2 Ba at 2.70–2.76 Å
O ×1 at 0.3721 0.5256 0.7905; neighbours 2 As at 1.76–1.85 Å, 1 Ba at 2.68 Å
O ×1 at 0.6005 0.5779 0.0259; neighbours 2 As at 1.78–1.84 Å, 1 Ba at 2.79 Å
O ×1 at 0.2148 0.2864 0.6278; neighbours 1 As at 1.70 Å, 2 Ba at 2.62–2.69 Å
O ×1 at 0.8528 0.7116 0.2120; neighbours 2 As at 1.83–1.85 Å, 1 Ba at 3.05 Å
O ×1 at 0.6935 0.2237 0.8352; neighbours 1 As at 1.67 Å
O ×1 at 0.1124 0.0546 0.3028; neighbours 1 As at 1.76 Å, 2 Ba at 2.59 Å
O ×1 at 0.4927 0.8836 0.7091; neighbours 1 O at 1.48 Å, 1 As at 1.86 Å, 2 Ba at 3.34–3.60 Å
Volume 320.4 Å³ per formula unit, formation energy -697 kcal/mol